Lowest-energy products of mixtures of solids, 0 K (calculated, from a machine-learned potential)

3 P2S5 + 10 Ce -> 6 P + 5 Ce2S3
Formation energies (kcal/mol): P2S5 -32; Ce 0; P 0; Ce2S3 -284.
ΔE = 6×(0) + 5×(-284) − 3×(-32) − 10×(0) = -1324 ± 20 kcal/mol

PbSe2 + Pm2Se3 -> PbSe + 2 PmSe2
Formation energies (kcal/mol): PbSe2 -22.3; Pm2Se3 -257.7; PbSe -23.4; PmSe2 -133.4.
ΔE = 1×(-23.4) + 2×(-133.4) − 1×(-22.3) − 1×(-257.7) ≈ -10 ± 6 kcal/mol

BaBr2 + WBr4: no products of lower energy found

OsCl4 + MnCl2: no products of lower energy found

AcBr3 + Hf: no products of lower energy found

MnSe + Fe: no products of lower energy found

---

Ac2O3 + 12 Zr = 2 Ac + 3 Zr4O   -18 ± 30 kJ/mol
NiO + Cr2O3: no products of lower energy found
CuF2 + Pd: no products of lower energy found
EuCl2 + ScCl3: no products of lower energy found
2 Au2O3 + 4 CoO = O2 + 4 CoAuO2   -356 ± 30 kJ/mol
CeN + Tm = Ce + TmN   -71 ± 20 kJ/mol